## Relaxed crystal structures (computed, machine-learned potential, ±5 kJ/mol per atom)

### Tl2H6TeSeO10
Space group P2_1/c (No. 14), 80 atoms in the conventional cell
Cell: a = 12.104 Å, b = 7.591 Å, c = 11.698 Å, β = 110.73 °
Tl ×4 at 0.3622 0.9902 0.6232; neighbours 6 O at 2.73–3.11 Å
Tl ×4 at 0.1347 0.9623 0.8749; neighbours 7 O at 2.80–3.11 Å
Te ×2 at 0.0000 0.0000 0.5000; neighbours 6 O at 1.90 Å
Te ×2 at 0.5000 0.0000 0.0000; neighbours 6 O at 1.92 Å
H ×4 at 0.8831 0.7926 0.3378; neighbours 1 O at 0.99 Å
H ×4 at 0.1180 0.9990 0.3701; neighbours 1 O at 0.99 Å
H ×4 at 0.0902 0.7523 0.6300; neighbours 1 O at 0.99 Å
H ×4 at 0.3533 0.8998 0.0767; neighbours 1 O at 0.99 Å
H ×4 at 0.6321 0.7643 0.1126; neighbours 1 O at 0.99 Å
H ×4 at 0.5787 0.8633 0.8618; neighbours 1 O at 0.99 Å
Se ×4 at 0.2545 0.9927 0.2441; neighbours 4 O at 1.63–1.65 Å
O ×4 at 0.8769 0.9185 0.3555; neighbours 1 H at 0.99 Å, 1 Te at 1.92 Å, 2 Tl at 2.80–3.07 Å
O ×4 at 0.1200 0.9234 0.4397; neighbours 1 H at 0.99 Å, 1 Te at 1.92 Å, 2 Tl at 3.00–3.05 Å
O ×4 at 0.0078 0.7755 0.5751; neighbours 1 H at 0.99 Å, 1 Te at 1.90 Å, 1 Tl at 3.11 Å
O ×4 at 0.4018 0.8309 0.0406; neighbours 1 H at 0.99 Å, 1 Te at 1.92 Å, 1 Tl at 2.73 Å
O ×4 at 0.6406 0.8940 0.1112; neighbours 1 H at 0.99 Å, 1 Te at 1.92 Å, 1 Tl at 2.88 Å
O ×4 at 0.5020 0.8445 0.8715; neighbours 1 H at 0.99 Å, 1 Te at 1.92 Å, 1 Tl at 3.01 Å
O ×4 at 0.1333 0.0933 0.2433; neighbours 1 Se at 1.65 Å, 1 Tl at 3.07 Å
O ×4 at 0.2295 0.7805 0.2278; neighbours 1 Se at 1.64 Å, 2 Tl at 3.01–3.11 Å
O ×4 at 0.3643 0.0410 0.3691; neighbours 1 Se at 1.63 Å, 1 Tl at 3.01 Å
O ×4 at 0.2833 0.0651 0.1245; neighbours 1 Se at 1.65 Å, 1 Tl at 2.94 Å
Volume 251.3 Å³ per formula unit, formation energy -1972 kJ/mol

### LiCrP2O8
Space group P2_1/c (No. 14), 48 atoms in the conventional cell
Cell: a = 4.636 Å, b = 8.797 Å, c = 14.105 Å, β = 100.72 °
Li ×4 at 0.9013 0.6117 0.3631; neighbours 4 O at 1.81–2.26 Å
Cr ×4 at 0.1795 0.4215 0.8532; neighbours 6 O at 1.55–2.18 Å
P ×4 at 0.6498 0.9064 0.2405; neighbours 4 O at 1.50–1.60 Å
P ×4 at 0.7069 0.2930 0.4312; neighbours 4 O at 1.47–1.64 Å
O ×4 at 0.7214 0.7605 0.7535; neighbours 1 P at 1.51 Å, 1 Li at 1.97 Å, 1 Cr at 2.18 Å
O ×4 at 0.5518 0.4322 0.3635; neighbours 2 P at 1.60–1.64 Å, 1 Li at 2.26 Å
O ×4 at 0.4583 0.3161 0.9423; neighbours 1 P at 1.53 Å, 1 Cr at 1.87 Å
O ×4 at 0.0876 0.5415 0.9222; neighbours 1 Cr at 1.55 Å
O ×4 at 0.9024 0.2272 0.3657; neighbours 1 P at 1.52 Å, 1 Cr at 1.86 Å
O ×4 at 0.4863 0.5383 0.8165; neighbours 1 P at 1.50 Å, 1 Cr at 1.90 Å
O ×4 at 0.9187 0.0067 0.2370; neighbours 1 P at 1.54 Å, 1 Cr at 1.95 Å, 1 Li at 2.00 Å
O ×4 at 0.8527 0.3583 0.5233; neighbours 1 P at 1.47 Å, 1 Li at 1.81 Å
Volume 141.3 Å³ per formula unit, formation energy -2647 kJ/mol

### K2SO3
Space group Cc (No. 9), 24 atoms in the conventional cell
Cell: a = 7.672 Å, b = 11.358 Å, c = 6.366 Å, β = 91.04 °
K ×4 at 0.9899 0.9316 0.4727; neighbours 6 O at 2.61–2.96 Å
K ×4 at 0.9735 0.5981 0.9723; neighbours 5 O at 2.59–2.90 Å
S ×4 at 0.2053 0.6651 0.4663; neighbours 2 O at 1.50 Å
O ×4 at 0.8738 0.8289 0.8498; neighbours 1 S at 1.50 Å, 3 K at 2.83–2.96 Å
O ×4 at 0.7429 0.5116 0.7128; neighbours 4 K at 2.59–2.67 Å
O ×4 at 0.2146 0.5755 0.6421; neighbours 1 S at 1.51 Å, 4 K at 2.84–2.96 Å
Volume 138.7 Å³ per formula unit, formation energy -704 kJ/mol

### Nb6Fe16Si7
Space group Fm-3m (No. 225), 116 atoms in the conventional cell
Cell: a = 11.223 Å
Nb ×24 at 0.0000 0.2975 0.5000; neighbours 8 Fe at 2.76 Å, 5 Si at 2.86–3.34 Å, 4 Nb at 3.21 Å
Fe ×32 at 0.8804 0.1196 0.6196; neighbours 4 Si at 2.33–2.47 Å, 6 Fe at 2.48–2.69 Å, 3 Nb at 2.76 Å
Fe ×32 at 0.6731 0.3269 0.1731; neighbours 3 Si at 2.29 Å, 6 Fe at 2.44–2.48 Å, 3 Nb at 2.77 Å
Si ×24 at 0.0000 0.2500 0.2500; neighbours 8 Fe at 2.29–2.47 Å, 4 Nb at 2.86 Å
Si ×4 at 0.0000 0.0000 0.5000; neighbours 8 Fe at 2.33 Å, 6 Nb at 3.34 Å
Volume 353.4 Å³ per formula unit, formation energy -1015 kJ/mol

### Pb3Pr2Sn3S12
Space group Pmc2_1 (No. 26), 40 atoms in the conventional cell
Cell: a = 3.917 Å, b = 20.349 Å, c = 11.525 Å
Pr ×2 at 0.0000 0.5866 0.6489; neighbours 9 S at 2.86–3.59 Å
Pr ×2 at 0.0000 0.1062 0.8266; neighbours 7 S at 2.84–2.89 Å
Sn ×2 at 0.5000 0.2509 0.0041; neighbours 6 S at 2.51–2.63 Å
Sn ×2 at 0.5000 0.0908 0.5180; neighbours 6 S at 2.51–2.60 Å
Sn ×2 at 0.5000 0.5743 0.9934; neighbours 5 S at 2.43–2.53 Å
Pb ×2 at 0.0000 0.2611 0.4067; neighbours 8 S at 2.95–3.21 Å
Pb ×2 at 0.0000 0.0874 0.2065; neighbours 7 S at 2.88–3.17 Å
Pb ×2 at 0.0000 0.3759 0.7707; neighbours 8 S at 2.82–3.30 Å
S ×2 at 0.5000 0.1267 0.0018; neighbours 1 Sn at 2.53 Å, 2 Pr at 2.84 Å, 2 Pb at 3.17 Å
S ×2 at 0.5000 0.3732 0.9762; neighbours 1 Sn at 2.51 Å, 2 Pr at 2.91 Å, 2 Pb at 3.07 Å
S ×2 at 0.5000 0.4860 0.6834; neighbours 1 Sn at 2.51 Å, 2 Pr at 2.86 Å, 2 Pb at 3.14 Å
S ×2 at 0.0000 0.7395 0.6466; neighbours 2 Sn at 2.56 Å, 1 Pb at 3.00 Å, 1 Pr at 3.11 Å
S ×2 at 0.0000 0.2450 0.8522; neighbours 2 Sn at 2.63 Å, 1 Pb at 2.82 Å, 1 Pr at 2.84 Å
S ×2 at 0.0000 0.1612 0.5982; neighbours 2 Sn at 2.60 Å, 1 Pr at 2.86 Å, 1 Pb at 3.00 Å
S ×2 at 0.0000 0.0218 0.4346; neighbours 2 Sn at 2.60 Å, 1 Pr at 2.89 Å, 1 Pb at 2.95 Å
S ×2 at 0.0000 0.5108 0.9299; neighbours 2 Sn at 2.46 Å, 2 Pr at 3.21–3.59 Å, 1 Pb at 3.30 Å
S ×2 at 0.5000 0.1601 0.3382; neighbours 1 Sn at 2.51 Å, 4 Pb at 2.88–2.95 Å
S ×2 at 0.5000 0.0288 0.7063; neighbours 1 Sn at 2.51 Å, 2 Pr at 2.87 Å, 2 Pb at 3.07 Å
S ×2 at 0.5000 0.6410 0.8079; neighbours 1 Sn at 2.53 Å, 2 Pr at 2.90 Å, 2 Pb at 3.02 Å
S ×2 at 0.5000 0.3225 0.5994; neighbours 1 Sn at 2.43 Å, 4 Pb at 2.99–3.21 Å
Volume 459.3 Å³ per formula unit, formation energy -1914 kJ/mol

### MoN
Space group R-3m (No. 166), 6 atoms in the conventional cell
Cell: a = 2.816 Å, c = 8.624 Å
Mo ×3 at 0.0000 0.0000 0.0000; neighbours 6 N at 2.17 Å, 6 Mo at 2.82 Å
N ×3 at 0.3333 0.6667 0.1667; neighbours 6 Mo at 2.17 Å
Volume 19.7 Å³ per formula unit, formation energy -24 kJ/mol

### ErFe5P3
Space group Pnma (No. 62), 36 atoms in the conventional cell
Cell: a = 11.841 Å, b = 3.639 Å, c = 10.281 Å
Er ×4 at 0.2049 0.7500 0.0800; neighbours 7 P at 2.77–3.69 Å, 12 Fe at 2.94–3.60 Å, 2 Er at 3.64 Å
Fe ×4 at 0.4881 0.7500 0.2072; neighbours 5 P at 2.28–2.56 Å, 8 Fe at 2.59–2.77 Å, 2 Er at 3.37–3.60 Å
Fe ×4 at 0.9898 0.7500 0.9058; neighbours 4 P at 2.24–2.29 Å, 5 Fe at 2.55–2.75 Å, 3 Er at 2.94–3.11 Å
Fe ×4 at 0.6760 0.7500 0.7197; neighbours 4 P at 2.22–2.35 Å, 5 Fe at 2.53–2.77 Å, 3 Er at 3.09 Å
Fe ×4 at 0.2005 0.7500 0.3750; neighbours 4 P at 2.31 Å, 5 Fe at 2.53–2.65 Å, 3 Er at 3.00–3.03 Å
Fe ×4 at 0.4331 0.7500 0.9630; neighbours 4 P at 2.18–2.23 Å, 7 Fe at 2.53–2.69 Å, 1 Er at 2.96 Å
P ×4 at 0.6142 0.7500 0.9232; neighbours 7 Fe at 2.18–2.56 Å, 2 Er at 2.81 Å
P ×4 at 0.3706 0.7500 0.7638; neighbours 7 Fe at 2.18–2.49 Å, 2 Er at 2.77 Å
P ×4 at 0.8940 0.7500 0.0989; neighbours 7 Fe at 2.28–2.35 Å, 3 Er at 2.84–3.69 Å
Volume 110.8 Å³ per formula unit, formation energy -614 kJ/mol

### Na7MgLa3Si3S3O24
Space group P1 (No. 1), 123 atoms in the conventional cell
Cell: a = 9.126 Å, b = 9.163 Å, c = 22.538 Å, α = 88.10 °, β = 88.60 °, γ = 60.94 °
Na: neighbours 4 to 8 O at 2.18–3.04 Å
La: neighbours 7 to 8 O at 2.22–3.37 Å
Mg: neighbours 5 O at 1.98–2.34 Å
Si: neighbours 4 O at 1.61–1.67 Å
S: neighbours 4 O at 1.45–1.49 Å
O: neighbours 0 to 1 S at 1.45–1.49 Å, 0 to 1 Mg at 1.98–2.34 Å, 0 to 4 Na at 2.18–3.04 Å, 0 to 1 Si at 1.61–1.67 Å, 0 to 2 La at 2.22–3.37 Å
Volume 548.8 Å³ per formula unit, formation energy -10491 kJ/mol